Crystal structures (computed, machine-learned potential, ±5 kJ/mol per atom)

### TcH18C6P2Br2
Space group C2/c (No. 15), 232 atoms in the conventional cell
Cell: a = 17.833 Å, b = 9.285 Å, c = 17.017 Å, β = 114.60 °
Tc ×4 at 0.5000 0.3308 0.2500
Tc ×4 at 0.5000 0.1017 0.2500
P ×8 at 0.5854 0.3842 0.1729
P ×8 at 0.3800 0.0470 0.1169
H ×8 at 0.5328 0.6271 0.1394
H ×8 at 0.6285 0.6088 0.1312
H ×8 at 0.6258 0.6208 0.2343
H ×8 at 0.7247 0.3695 0.2831
H ×8 at 0.7222 0.3691 0.1776
H ×8 at 0.6955 0.2108 0.2186
H ×8 at 0.4861 0.3699 0.0249
H ×8 at 0.5516 0.2167 0.0550
H ×8 at 0.5883 0.3832 0.0321
H ×8 at 0.7734 0.5730 0.1668
H ×8 at 0.7311 0.5510 0.0520
H ×8 at 0.7737 0.7192 0.0999
H ×8 at 0.4322 0.0548 0.0072
H ×8 at 0.3771 0.2140 0.0075
H ×8 at 0.3225 0.0526 0.9614
H ×8 at 0.3615 0.8077 0.1621
H ×8 at 0.4241 0.8058 0.1041
H ×8 at 0.3153 0.8250 0.0473
C ×8 at 0.5941 0.5793 0.1688
C ×8 at 0.6926 0.3278 0.2177
C ×8 at 0.5494 0.3334 0.0600
C ×8 at 0.7793 0.6028 0.1078
C ×8 at 0.3778 0.0972 0.0130
C ×8 at 0.3690 0.8521 0.1065
Br ×8 at 0.3846 0.4449 0.1218
Br ×8 at 0.5808 0.9879 0.1751
Volume 320.2 Å³ per formula unit, formation energy -760 kJ/mol

### AgGaGeS4
Space group P1 (No. 1), 21 atoms in the conventional cell
Cell: a = 6.826 Å, b = 6.851 Å, c = 11.808 Å, α = 82.73 °, β = 75.76 °, γ = 61.02 °
Ga ×1 at 0.7371 0.5024 0.4982
Ga ×1 at 0.0105 0.9868 0.9977
Ga ×1 at 0.5044 0.7499 0.7701
Ag ×1 at 0.6268 0.6712 0.0812
Ag ×1 at 0.3738 0.3254 0.9128
Ag ×1 at 0.0337 0.8217 0.5804
Ge ×1 at 0.9953 0.7532 0.2799
Ge ×1 at 0.0310 0.2597 0.7251
Ge ×1 at 0.0349 0.2491 0.2332
S ×1 at 0.2426 0.8864 0.2701
S ×1 at 0.3925 0.1188 0.7388
S ×1 at 0.8843 0.6138 0.7681
S ×1 at 0.2526 0.3954 0.2515
S ×1 at 0.7726 0.9163 0.1498
S ×1 at 0.8447 0.0904 0.8416
S ×1 at 0.4275 0.5895 0.6440
S ×1 at 0.6851 0.3994 0.3358
S ×1 at 0.7727 0.8242 0.4553
S ×1 at 0.0539 0.1982 0.5427
S ×1 at 0.3618 0.6839 0.9600
S ×1 at 0.0191 0.2981 0.0451
Volume 156.1 Å³ per formula unit, formation energy -377 kJ/mol

### NbRh
Space group P2_1/m (No. 11), 4 atoms in the conventional cell
Cell: a = 2.808 Å, b = 4.581 Å, c = 4.866 Å, β = 95.33 °
Nb ×2 at 0.0824 0.7500 0.8099
Rh ×2 at 0.4904 0.7500 0.3192
Volume 31.2 Å³ per formula unit, formation energy -82 kJ/mol

### Ag2Sm2O5
Space group P1 (No. 1), 9 atoms in the conventional cell
Cell: a = 3.772 Å, b = 4.587 Å, c = 7.358 Å, α = 91.92 °, β = 102.57 °, γ = 92.45 °
Sm ×1 at 0.9056 0.9598 0.9900
Sm ×1 at 0.5717 0.9303 0.4659
Ag ×1 at 0.2490 0.4433 0.7215
Ag ×1 at 0.4894 0.5104 0.1626
O ×1 at 0.9628 0.4614 0.9330
O ×1 at 0.0074 0.7738 0.3129
O ×1 at 0.5801 0.4274 0.5366
O ×1 at 0.2642 0.9460 0.7322
O ×1 at 0.4699 0.0476 0.1454
Volume 124.0 Å³ per formula unit, formation energy -1705 kJ/mol

### RbLiSe
Space group P4/nmm (No. 129), 6 atoms in the conventional cell, origin choice 2
Cell: a = 4.557 Å, c = 7.405 Å
Rb ×2 at 0.7500 0.7500 0.3409
Li ×2 at 0.7500 0.2500 0.0000
Se ×2 at 0.2500 0.2500 0.1829
Volume 76.9 Å³ per formula unit, formation energy -405 kJ/mol
Same arrangement of atoms: BaIF

### MgO
Space group Ibam (No. 72), 32 atoms in the conventional cell
Cell: a = 6.112 Å, b = 14.346 Å, c = 4.143 Å
Mg ×8 at 0.1658 0.4293 0.5000
Mg ×8 at 0.3360 0.3102 0.0000
O ×8 at 0.3353 0.3099 0.5000
O ×8 at 0.1700 0.4293 0.0000
Volume 22.7 Å³ per formula unit, formation energy -582 kJ/mol

### MgRh2Sb2O8
Space group Cm (No. 8), 26 atoms in the conventional cell
Cell: a = 10.133 Å, b = 6.532 Å, c = 6.121 Å, β = 124.03 °
Mg ×2 at 0.2143 0.5000 0.2104
Sb ×2 at 0.9096 0.5000 0.6565
Sb ×2 at 0.5065 0.5000 0.9967
Rh ×2 at 0.9719 0.5000 0.2377
Rh ×2 at 0.5192 0.5000 0.5222
O ×2 at 0.3633 0.5000 0.1136
O ×2 at 0.3531 0.5000 0.6072
O ×4 at 0.9956 0.3081 0.5098
O ×4 at 0.0169 0.3105 0.0113
O ×2 at 0.6696 0.5000 0.9198
O ×2 at 0.6705 0.5000 0.3953
Volume 167.9 Å³ per formula unit, formation energy -1524 kJ/mol

### PdSn2
Space group I4_1/acd (No. 142), 48 atoms in the conventional cell, origin choice 2
Cell: a = 6.451 Å, c = 24.256 Å
Sn ×16 at 0.3421 0.4079 0.3750
Sn ×16 at 0.7500 0.4985 0.5000
Pd ×16 at 0.5000 0.2500 0.5665
Volume 63.1 Å³ per formula unit, formation energy -126 kJ/mol

* * *

Lowest-energy products of mixtures of solids, 0 K

TcBr4 + BiBr3: no products of lower energy found
3 SnBr2 + 8 Rh = 2 RhBr3 + 3 Rh2Sn   -50 ± 30 kJ/mol
TcF4 + EuF3: no products of lower energy found
TaCl5 + EuCl2: no products of lower energy found
Pr2Se3 + Np = NpSe + 2 PrSe   -81 ± 20 kJ/mol
PdO + Ca = Pd + CaO   -522 ± 6 kJ/mol

* * *

Tc–Br compounds (±3 kJ/mol per atom of the compound)

| compound | Br per Tc | formation energy per Tc (kJ/mol) | formation energy per Br (kJ/mol) |
| --- | --- | --- | --- |
| TcBr3 | 3.00 | -167 | -56 |
| TcBr4 | 4.00 | -209 | -52 |

2 TcBr3 + Br2 → 2 TcBr4: -84 ± 19 kJ/mol, or -42 per Br

* * *

Lowest-energy products of mixtures of solids, 0 K

TcBr4 + AgBr: no products of lower energy found

3 Np2S5 + 10 Sm -> Np + 5 NpS + 10 SmS
Formation energies (kJ/mol): Np2S5 -1053.3; Sm 0.0; Np 0.0; NpS -367.8; SmS -464.4.
ΔE = 1×(0.0) + 5×(-367.8) + 10×(-464.4) − 3×(-1053.3) − 10×(0.0) ≈ -3323 ± 300 kJ/mol

WBr4 + LaBr3: no products of lower energy found

Pr2S3 + Cr: no products of lower energy found

NaF + XeF6: no products of lower energy found

3 AsF5 + 2 Ag -> AsF3 + 2 AgAsF6
Formation energies (kJ/mol): AsF5 -1276; Ag 0; AsF3 -869; AgAsF6 -1578.
ΔE = 1×(-869) + 2×(-1578) − 3×(-1276) − 2×(0) = -197 ± 40 kJ/mol

* * *

TcBr4 + 2 Co = Tc + 2 CoBr2   -196 ± 13 kJ/mol
SmI3 + EuI2: no products of lower energy found
Hg2F2 + PF5: no products of lower energy found
3 PtSe2 + 4 Hf = HfPt3 + 3 HfSe2   -1420 ± 50 kJ/mol
3 NbF5 + 5 Sc = 3 Nb + 5 ScF3   -2774 ± 40 kJ/mol
2 TiBr4 + Pb = PbBr2 + 2 TiBr3   -133 ± 20 kJ/mol
AsF3 + RhF3: no products of lower energy found
Yb2O3 + 2 Sc = 2 Yb + Sc2O3   -137 ± 13 kJ/mol
Np2O5 + P2O5: no products of lower energy found
2 MnO2 + Nd2O3 = NdO2 + NdMn2O5   -100 ± 18 kJ/mol

* * *

TcBr4 + NbBr5: no products of lower energy found
NiBr2 + SmBr3: no products of lower energy found
TbCl3 + Ac ⟶ Tb + AcCl3   -23 ± 2 kcal/mol
2 PtSe2 + 3 W ⟶ WPt2 + 2 WSe2   -58 ± 8 kcal/mol

* * *

TcBr4 + SrBr2: no products of lower energy found

Tm2S3 + Cu: no products of lower energy found

CoI2 + PrI3: no products of lower energy found

Tm2O3 + Ce: no products of lower energy found

* * *

CaTcN3 polymorphs (±7 meV/atom)

A) C2/c, 73.0 Å³ per formula unit, energy above the lowest 14 meV/atom; a = 10.598 Å, b = 9.632 Å, c = 5.978 Å, β = 106.8 °
   Ca (0.500, 0.827, 0.250): 8 N at 2.53–2.78 Å
   Ca (0.500, 0.585, 0.750): 6 N at 2.36–2.44 Å
   Tc (0.290, 0.092, 0.244): 4 N at 1.71–1.90 Å
   N (0.355, 0.968, 0.497): 2 Tc at 1.89 Å, 2 Ca at 2.68–2.78 Å
   N (0.881, 0.113, 0.343): 1 Tc at 1.75 Å, 3 Ca at 2.41–2.55 Å
   N (0.639, 0.247, 0.153): 1 Tc at 1.71 Å, 2 Ca at 2.36–2.53 Å
B) C2/m, 68.2 Å³ per formula unit, energy above the lowest 0 meV/atom; a = 12.145 Å, b = 3.635 Å, c = 6.425 Å, β = 105.9 °
   Ca (0.619, 0.000, 0.825): 6 N at 2.40–2.63 Å
   Tc (0.846, 0.000, 0.652): 5 N at 1.74–2.02 Å
   N (0.844, 0.000, 0.921): 1 Tc at 1.74 Å, 3 Ca at 2.40–2.63 Å
   N (0.821, 0.500, 0.508): 3 Tc at 2.01–2.02 Å, 1 Ca at 2.44 Å
   N (0.500, 0.500, 0.400): 1 N at 1.28 Å, 1 Tc at 1.99 Å, 2 Ca at 2.52 Å